Crystal structures (calculated, machine-learned potential, ±0.05 eV/atom)

EuC6
Space group P6_3/mmc (No. 194), 14 atoms in the conventional cell
Cell: a = 4.309 Å, c = 9.706 Å
Eu ×2 at 0.3333 0.6667 0.2500
C ×12 at 0.3335 0.3335 0.5000
Volume 78.0 Å³ per formula unit, formation energy −0.108 eV/atom
Same arrangement of atoms: SrC6

---

KBaV5O18
Space group P2_1/c (No. 14), 100 atoms in the conventional cell
Cell: a = 9.975 Å, b = 15.723 Å, c = 10.613 Å, β = 120.60 °
K ×4 at 0.8299 0.4261 0.8194
Ba ×4 at 0.3962 0.3483 0.4636
V ×4 at 0.5003 0.4169 0.9027
V ×4 at 0.8032 0.4692 0.1912
V ×4 at 0.6207 0.3111 0.1842
V ×4 at 0.3142 0.4076 0.0649
V ×4 at 0.6231 0.4620 0.3557
O ×4 at 0.7049 0.4657 0.9811
O ×4 at 0.3989 0.4343 0.2544
O ×4 at 0.5494 0.4448 0.1135
O ×4 at 0.4547 0.4245 0.7214
O ×4 at 0.5498 0.3167 0.9535
O ×4 at 0.8022 0.3572 0.2082
O ×4 at 0.4005 0.3028 0.0908
O ×4 at 0.7979 0.4854 0.3664
O ×4 at 0.2976 0.4159 0.8680
O ×4 at 0.6482 0.3430 0.3530
O ×4 at 0.9809 0.4901 0.2412
O ×4 at 0.6559 0.2907 0.6934
O ×4 at 0.1344 0.3909 0.0160
O ×4 at 0.6509 0.4743 0.5204
O ×4 at 0.0033 0.2200 0.2517
O ×4 at 0.0838 0.2266 0.7397
O ×4 at 0.1428 0.3274 0.5353
O ×4 at 0.0268 0.3596 0.5226
Volume 358.2 Å³ per formula unit, formation energy −2.093 eV/atom

---

Ba2Mg2MnF10
Space group C2/m (No. 12), 60 atoms in the conventional cell
Cell: a = 18.359 Å, b = 5.869 Å, c = 8.081 Å, β = 111.23 °
Ba ×4 at 0.2857 0.0000 0.6988
Ba ×4 at 0.3825 0.0000 0.2756
Mg ×4 at 0.0000 0.7443 0.0000
Mg ×4 at 0.1764 0.0000 0.0094
Mn ×4 at 0.0755 0.0000 0.4448
F ×8 at 0.1091 0.7448 0.0153
F ×4 at 0.0207 0.5000 0.1757
F ×4 at 0.0228 0.0000 0.1714
F ×4 at 0.2500 0.7500 0.0000
F ×4 at 0.1368 0.0000 0.7482
F ×4 at 0.5000 0.2619 0.5000
F ×8 at 0.1574 0.7512 0.4872
F ×4 at 0.2308 0.0000 0.2608
Volume 202.9 Å³ per formula unit, formation energy −3.840 eV/atom

---

NdCo2B2
Space group I4/mmm (No. 139), 10 atoms in the conventional cell
Cell: a = 3.581 Å, c = 9.785 Å
Nd ×2 at 0.0000 0.0000 0.0000
Co ×4 at 0.5000 0.0000 0.7500
B ×4 at 0.0000 0.0000 0.6592
Volume 62.7 Å³ per formula unit, formation energy −0.470 eV/atom
Same arrangement of atoms: LaCo2P2

---

LiSnN
Space group Pnma (No. 62), 12 atoms in the conventional cell
Cell: a = 10.115 Å, b = 3.186 Å, c = 5.562 Å
Li ×4 at 0.0903 0.7500 0.9935
Sn ×4 at 0.1347 0.7500 0.5260
N ×4 at 0.4658 0.7500 0.2252
Volume 44.8 Å³ per formula unit, formation energy −0.166 eV/atom

---

CaWF5
Space group C2/c (No. 15), 28 atoms in the conventional cell
Cell: a = 9.229 Å, b = 6.762 Å, c = 7.724 Å, β = 114.32 °
Ca ×4 at 0.0000 0.5345 0.7500
W ×4 at 0.0000 0.0000 0.5000
F ×4 at 0.0000 0.1125 0.2500
F ×8 at 0.7396 0.4735 0.1247
F ×8 at 0.0080 0.6971 0.4707
Volume 109.8 Å³ per formula unit, formation energy −2.974 eV/atom

---

AgPtO2
Space group P2/m (No. 10), 8 atoms in the conventional cell
Cell: a = 6.179 Å, b = 3.071 Å, c = 6.325 Å, β = 117.55 °
Ag ×1 at 0.0000 0.0000 0.0000
Ag ×1 at 0.0000 0.0000 0.5000
Pt ×1 at 0.5000 0.5000 0.5000
Pt ×1 at 0.5000 0.0000 0.0000
O ×2 at 0.2666 0.0000 0.3641
O ×2 at 0.5912 0.5000 0.2330
Volume 53.2 Å³ per formula unit, formation energy −0.408 eV/atom

---

Nb6PtGe
Space group Pm-3 (No. 200), 8 atoms in the conventional cell
Cell: a = 5.131 Å
Nb ×6 at 0.5000 0.0000 0.2489
Ge ×1 at 0.5000 0.5000 0.5000
Pt ×1 at 0.0000 0.0000 0.0000
Volume 135.1 Å³ per formula unit, formation energy −0.376 eV/atom
Same arrangement of atoms: V6OsGe, Nb6GaGe, V6OsSi, Nb6RhPd